Relaxed crystal structures (computed, ±0.05 eV per atom)

### Li8Nb2S9
Space group P-1 (No. 2), 76 atoms in the conventional cell
Cell: a = 7.181 Å, b = 10.784 Å, c = 18.409 Å, α = 86.95 °, β = 78.85 °, γ = 70.84 °
Li ×2 at 0.8677 0.8743 0.0440; neighbours 5 S at 2.45–2.73 Å
Li ×2 at 0.1798 0.3686 0.0482; neighbours 6 S at 2.52–2.75 Å
Li ×2 at 0.6448 0.3815 0.0503; neighbours 6 S at 2.51–2.75 Å
Li ×2 at 0.4512 0.8801 0.0439; neighbours 5 S at 2.45–2.65 Å
Li ×2 at 0.2510 0.5965 0.1580; neighbours 5 S at 2.42–2.60 Å
Li ×2 at 0.9804 0.1412 0.1566; neighbours 5 S at 2.46–2.68 Å
Li ×2 at 0.5885 0.3726 0.2419; neighbours 5 S at 2.47–2.58 Å
Li ×2 at 0.0459 0.3705 0.2435; neighbours 5 S at 2.47–2.60 Å
Li ×2 at 0.7847 0.8788 0.2552; neighbours 5 S at 2.46–2.58 Å
Li ×2 at 0.3240 0.8832 0.2565; neighbours 5 S at 2.46–2.63 Å
Li ×2 at 0.1278 0.6566 0.3393; neighbours 5 S at 2.43–2.65 Å
Li ×2 at 0.4004 0.1114 0.3449; neighbours 5 S at 2.48–2.60 Å
Li ×2 at 0.5002 0.3707 0.4571; neighbours 5 S at 2.44–2.74 Å
Li ×2 at 0.7162 0.8852 0.4465; neighbours 6 S at 2.46–2.82 Å
Li ×2 at 0.9211 0.3784 0.4558; neighbours 5 S at 2.46–2.77 Å
Li ×2 at 0.7891 0.1347 0.5482; neighbours 6 S at 2.50–2.73 Å
Nb ×2 at 0.5234 0.1270 0.1401; neighbours 6 S at 2.27–2.94 Å
Nb ×2 at 0.7513 0.6081 0.1385; neighbours 6 S at 2.28–2.79 Å
Nb ×2 at 0.9104 0.1260 0.3619; neighbours 6 S at 2.28–2.94 Å
Nb ×2 at 0.6311 0.6432 0.3585; neighbours 6 S at 2.28–2.80 Å
S ×2 at 0.7886 0.1214 0.0487; neighbours 1 Nb at 2.27 Å, 5 Li at 2.54–2.73 Å
S ×2 at 0.2889 0.1172 0.0638; neighbours 1 Nb at 2.42 Å, 5 Li at 2.45–2.58 Å
S ×2 at 0.0282 0.6379 0.0599; neighbours 1 Nb at 2.33 Å, 5 Li at 2.46–2.75 Å
S ×2 at 0.5262 0.6342 0.0580; neighbours 1 Nb at 2.34 Å, 5 Li at 2.54–2.58 Å
S ×2 at 0.3687 0.3585 0.1534; neighbours 1 Nb at 2.38 Å, 5 Li at 2.42–2.55 Å
S ×2 at 0.8638 0.3842 0.1408; neighbours 1 Nb at 2.28 Å, 5 Li at 2.47–2.52 Å
S ×2 at 0.6064 0.8813 0.1534; neighbours 4 Li at 2.46–2.49 Å, 2 Nb at 2.53–2.79 Å
S ×2 at 0.6811 0.1242 0.2460; neighbours 2 Nb at 2.43–2.94 Å, 4 Li at 2.48–2.54 Å
S ×2 at 0.1753 0.1286 0.2546; neighbours 4 Li at 2.46–2.51 Å, 2 Nb at 2.47–2.94 Å
S ×2 at 0.9158 0.6251 0.2499; neighbours 2 Nb at 2.53–2.60 Å, 4 Li at 2.55–2.60 Å
S ×2 at 0.4638 0.6257 0.2484; neighbours 4 Li at 2.56–2.63 Å, 2 Nb at 2.56–2.59 Å
S ×2 at 0.0054 0.8947 0.3454; neighbours 1 Nb at 2.38 Å, 5 Li at 2.43–2.62 Å
S ×2 at 0.7687 0.3693 0.3466; neighbours 4 Li at 2.47–2.52 Å, 2 Nb at 2.51–2.80 Å
S ×2 at 0.5119 0.8672 0.3572; neighbours 1 Nb at 2.28 Å, 5 Li at 2.46–2.50 Å
S ×2 at 0.5998 0.1329 0.4405; neighbours 1 Nb at 2.39 Å, 5 Li at 2.44–2.82 Å
S ×2 at 0.3456 0.6100 0.4348; neighbours 1 Nb at 2.37 Å, 5 Li at 2.47–2.61 Å
S ×2 at 0.0910 0.1332 0.4498; neighbours 1 Nb at 2.28 Å, 5 Li at 2.52–2.73 Å
S ×2 at 0.8412 0.6180 0.4429; neighbours 1 Nb at 2.31 Å, 5 Li at 2.46–2.77 Å
Volume 330.3 Å³ per formula unit, formation energy -24.72 eV per formula unit

### LiCrSiO4
Space group Pnma (No. 62), 28 atoms in the conventional cell
Cell: a = 9.990 Å, b = 5.998 Å, c = 4.660 Å
Li ×4 at 0.2837 0.7500 0.5202; neighbours 6 O at 2.01–2.34 Å
Cr ×4 at 0.0000 0.0000 0.5000; neighbours 6 O at 1.99–2.02 Å
Si ×4 at 0.4082 0.2500 0.5795; neighbours 4 O at 1.62–1.69 Å
O ×4 at 0.5580 0.2500 0.7500; neighbours 1 Si at 1.69 Å, 2 Cr at 1.99 Å, 1 Li at 2.02 Å
O ×8 at 0.3493 0.0253 0.7234; neighbours 1 Si at 1.62 Å, 1 Cr at 1.99 Å, 2 Li at 2.01–2.34 Å
O ×4 at 0.0817 0.7500 0.7318; neighbours 1 Si at 1.62 Å, 2 Cr at 2.02 Å, 1 Li at 2.25 Å
Volume 69.8 Å³ per formula unit, formation energy -18.73 eV per formula unit

### Mg6HfSi
Space group Amm2 (No. 38), 16 atoms in the conventional cell
Cell: a = 5.032 Å, b = 5.830 Å, c = 11.100 Å
Hf ×2 at 0.5000 0.5000 0.1773; neighbours 2 Si at 2.92 Å, 10 Mg at 3.04–3.16 Å
Mg ×4 at 0.5000 0.2499 0.4246; neighbours 8 Mg at 2.91–3.14 Å, 1 Si at 3.08 Å, 2 Hf at 3.11–3.16 Å
Mg ×4 at 0.0000 0.7459 0.0774; neighbours 8 Mg at 2.87–3.22 Å, 2 Si at 3.09 Å, 2 Hf at 3.10 Å
Mg ×2 at 0.0000 0.0000 0.3177; neighbours 10 Mg at 2.92–3.22 Å, 2 Si at 3.01 Å
Mg ×2 at 0.0000 0.5000 0.3316; neighbours 10 Mg at 2.92–3.16 Å, 2 Hf at 3.04 Å
Si ×2 at 0.5000 0.0000 0.1690; neighbours 2 Hf at 2.92 Å, 8 Mg at 3.01–3.09 Å
Volume 162.8 Å³ per formula unit, formation energy 0.49 eV per formula unit

### KC2N2I
Space group C2/m (No. 12), 12 atoms in the conventional cell
Cell: a = 7.211 Å, b = 4.435 Å, c = 8.996 Å, β = 94.89 °
K ×2 at 0.5000 0.0000 0.0000; neighbours 6 N at 2.81–2.87 Å
C ×4 at 0.8797 0.0000 0.7268; neighbours 1 N at 1.17 Å, 1 I at 2.28 Å
I ×2 at 0.0000 0.0000 0.5000; neighbours 2 C at 2.28 Å
N ×4 at 0.1784 0.0000 0.1560; neighbours 1 C at 1.17 Å, 3 K at 2.81–2.87 Å
Volume 143.3 Å³ per formula unit, formation energy 0.32 eV per formula unit

### YI3O9
Space group P2_1/c (No. 14), 52 atoms in the conventional cell
Cell: a = 8.677 Å, b = 5.934 Å, c = 16.351 Å, β = 114.68 °
Y ×4 at 0.8546 0.2863 0.3977; neighbours 9 O at 2.29–3.16 Å
I ×4 at 0.5805 0.9028 0.6989; neighbours 3 O at 1.81 Å
I ×4 at 0.6439 0.8525 0.9782; neighbours 4 O at 1.82–2.38 Å
I ×4 at 0.0754 0.8159 0.3548; neighbours 3 O at 1.80–1.82 Å
O ×4 at 0.8717 0.6170 0.5094; neighbours 1 I at 1.83 Å, 2 Y at 2.29–2.64 Å
O ×4 at 0.6559 0.5893 0.1111; neighbours 1 I at 1.81 Å
O ×4 at 0.9082 0.8925 0.8297; neighbours 1 I at 1.82 Å, 1 Y at 2.35 Å
O ×4 at 0.8829 0.3847 0.0307; neighbours 1 I at 1.80 Å, 2 Y at 2.32–3.16 Å
O ×4 at 0.6463 0.4288 0.5576; neighbours 2 I at 1.83–2.38 Å
O ×4 at 0.3417 0.8213 0.2559; neighbours 1 I at 1.81 Å, 1 Y at 2.38 Å
O ×4 at 0.9428 0.4385 0.8090; neighbours 1 I at 1.81 Å, 1 Y at 2.32 Å
O ×4 at 0.3975 0.9732 0.1200; neighbours 1 I at 1.82 Å, 1 Y at 2.36 Å
O ×4 at 0.6381 0.4916 0.8639; neighbours 1 I at 1.82 Å, 1 Y at 2.38 Å
Volume 191.2 Å³ per formula unit, formation energy -14.59 eV per formula unit

### Sr2Cu2YBiO7
Space group Ima2 (No. 46), 52 atoms in the conventional cell
Cell: a = 24.742 Å, b = 5.369 Å, c = 5.339 Å
Sr ×8 at 0.1388 0.5061 0.5233; neighbours 9 O at 2.65–2.84 Å
Y ×4 at 0.0000 0.0000 0.0178; neighbours 8 O at 2.37–2.39 Å
Cu ×8 at 0.0671 0.4997 0.0182; neighbours 5 O at 1.90–2.29 Å
Bi ×4 at 0.2500 0.9901 0.5051; neighbours 4 O at 2.15–2.24 Å
O ×4 at 0.2500 0.6020 0.6065; neighbours 2 Bi at 2.15–2.18 Å, 2 Sr at 2.84 Å
O ×8 at 0.0586 0.2514 0.7666; neighbours 2 Cu at 1.90 Å, 2 Y at 2.38–2.39 Å, 2 Sr at 2.74–2.78 Å
O ×8 at 0.0579 0.7487 0.2693; neighbours 2 Cu at 1.91 Å, 2 Y at 2.37–2.38 Å, 2 Sr at 2.73 Å
O ×8 at 0.1594 0.9900 0.5114; neighbours 1 Bi at 2.24 Å, 1 Cu at 2.29 Å, 4 Sr at 2.65–2.82 Å
Volume 177.3 Å³ per formula unit, formation energy -28.83 eV per formula unit

### Yb3Nb
Space group I4/mmm (No. 139), 8 atoms in the conventional cell
Cell: a = 4.733 Å, c = 9.324 Å
Yb ×4 at 0.5000 0.0000 0.7500; neighbours 4 Nb at 3.32 Å, 10 Yb at 3.32–4.66 Å
Yb ×2 at 0.0000 0.0000 0.5000; neighbours 8 Yb at 3.32 Å, 4 Nb at 3.35 Å
Nb ×2 at 0.5000 0.5000 0.5000; neighbours 12 Yb at 3.32–3.35 Å
Volume 104.4 Å³ per formula unit, formation energy 2.02 eV per formula unit

### MgNi8Ti8O24
Space group P1 (No. 1), 41 atoms in the conventional cell
Cell: a = 5.446 Å, b = 9.101 Å, c = 9.201 Å, α = 67.12 °, β = 84.35 °, γ = 82.99 °
Mg ×1 at 0.3178 0.4697 0.1514; neighbours 4 O at 1.87–2.00 Å
Ti ×1 at 0.3004 0.8263 0.8167; neighbours 6 O at 1.84–2.08 Å
Ti ×1 at 0.1652 0.4108 0.9131; neighbours 6 O at 1.91–2.07 Å, 1 Ti at 2.90 Å
Ti ×1 at 0.1985 0.9267 0.4118; neighbours 6 O at 1.79–2.18 Å
Ti ×1 at 0.7295 0.4293 0.4239; neighbours 6 O at 1.84–2.14 Å
Ti ×1 at 0.3050 0.5663 0.5799; neighbours 6 O at 1.80–2.22 Å, 1 Ti at 2.90 Å
Ti ×1 at 0.7851 0.0653 0.5681; neighbours 6 O at 1.84–2.18 Å
Ti ×1 at 0.8174 0.6096 0.0691; neighbours 6 O at 1.86–2.22 Å
Ti ×1 at 0.3200 0.0671 0.0682; neighbours 6 O at 1.88–2.13 Å
Ni ×1 at 0.7121 0.9325 0.9176; neighbours 6 O at 1.99–2.17 Å
Ni ×1 at 0.7986 0.8224 0.3246; neighbours 6 O at 2.01–2.18 Å
Ni ×1 at 0.7745 0.3195 0.8196; neighbours 5 O at 1.96–2.20 Å
Ni ×1 at 0.6964 0.6715 0.6747; neighbours 6 O at 2.00–2.15 Å
Ni ×1 at 0.2926 0.2738 0.4129; neighbours 4 O at 1.85–2.19 Å
Ni ×1 at 0.1959 0.1739 0.6904; neighbours 5 O at 1.98–2.16 Å
Ni ×1 at 0.2434 0.7464 0.1879; neighbours 4 O at 1.88–2.16 Å
Ni ×1 at 0.7047 0.1817 0.1682; neighbours 6 O at 2.05–2.20 Å
O ×1 at 0.3389 0.7842 0.6262; neighbours 3 Ti at 1.92–2.22 Å, 1 Ni at 2.09 Å
O ×1 at 0.1658 0.6186 0.9550; neighbours 1 Mg at 1.98 Å, 3 Ti at 2.00–2.07 Å
O ×1 at 0.0154 0.9630 0.7703; neighbours 2 Ti at 1.84–2.17 Å, 2 Ni at 2.01–2.10 Å
O ×1 at 0.0054 0.5212 0.7142; neighbours 2 Ti at 1.93 Å, 2 Ni at 2.00–2.20 Å
O ×1 at 0.8301 0.8816 0.5259; neighbours 2 Ti at 1.84–2.18 Å, 2 Ni at 2.04–2.15 Å
O ×1 at 0.8487 0.2738 0.6162; neighbours 2 Ti at 1.90–2.18 Å, 2 Ni at 2.05 Å
O ×1 at 0.8762 0.7811 0.1199; neighbours 1 Ti at 1.86 Å, 3 Ni at 2.05–2.10 Å
O ×1 at 0.6532 0.7178 0.8819; neighbours 2 Ti at 1.87–2.08 Å, 2 Ni at 2.09–2.17 Å
O ×1 at 0.6444 0.1234 0.9750; neighbours 1 Ti at 1.92 Å, 3 Ni at 1.96–2.11 Å
O ×1 at 0.6538 0.6147 0.4761; neighbours 2 Ti at 1.91–2.06 Å, 2 Ni at 2.06–2.12 Å
O ×1 at 0.4730 0.4733 0.7799; neighbours 2 Ti at 1.97 Å, 2 Ni at 1.99–2.15 Å
O ×1 at 0.4878 0.9728 0.2766; neighbours 2 Ti at 1.89–2.03 Å, 2 Ni at 2.01–2.20 Å
O ×1 at 0.5051 0.0229 0.7109; neighbours 2 Ti at 1.89–2.08 Å, 2 Ni at 2.01–2.13 Å
O ×1 at 0.5486 0.5624 0.2192; neighbours 1 Mg at 1.87 Å, 2 Ti at 1.88–2.07 Å, 1 Ni at 2.16 Å
O ×1 at 0.3678 0.3874 0.5376; neighbours 2 Ti at 1.80–2.14 Å, 2 Ni at 1.92–2.16 Å
O ×1 at 0.3478 0.9003 0.9931; neighbours 2 Ni at 1.88–2.05 Å, 2 Ti at 1.88–2.03 Å
O ×1 at 0.3452 0.2862 0.0954; neighbours 2 Ti at 1.91–2.13 Å, 1 Mg at 1.92 Å, 1 Ni at 2.12 Å
O ×1 at 0.1380 0.2143 0.8877; neighbours 2 Ti at 1.92–1.95 Å, 2 Ni at 1.98–2.13 Å
O ×1 at 0.1458 0.7161 0.4041; neighbours 2 Ti at 1.87–2.00 Å, 2 Ni at 1.93–2.08 Å
O ×1 at 0.1211 0.0945 0.4681; neighbours 2 Ti at 1.79–1.96 Å, 1 Ni at 1.85 Å
O ×1 at 0.0064 0.4597 0.2883; neighbours 2 Ti at 1.84–2.22 Å, 1 Mg at 2.00 Å, 1 Ni at 2.19 Å
O ×1 at 0.0187 0.0266 0.2177; neighbours 2 Ti at 1.96–2.01 Å, 2 Ni at 2.05–2.18 Å
O ×1 at 0.8509 0.3988 0.0307; neighbours 2 Ti at 1.92–2.07 Å, 1 Ni at 2.09 Å
O ×1 at 0.6567 0.2243 0.3837; neighbours 2 Ti at 1.88–2.13 Å, 2 Ni at 1.99–2.15 Å
Volume 416.4 Å³ per formula unit, formation energy -97.43 eV per formula unit